## Crystal structures (computed, machine-learned potential, ±1.2 kcal/mol per atom)

HfFe6Ga6
Space group Immm (No. 71), 26 atoms in the conventional cell
Cell: a = 4.975 Å, b = 8.365 Å, c = 8.547 Å
Hf ×2 at 0.0000 0.0000 0.5000; neighbours 8 Ga at 2.78–2.92 Å, 12 Fe at 3.21–3.24 Å
Ga ×4 at 0.0000 0.3324 0.5000; neighbours 6 Fe at 2.57–2.60 Å, 1 Hf at 2.78 Å, 1 Ga at 2.80 Å
Ga ×4 at 0.5000 0.5000 0.6585; neighbours 6 Fe at 2.55 Å, 3 Ga at 2.71–2.86 Å, 1 Hf at 2.92 Å
Ga ×4 at 0.0000 0.5000 0.1771; neighbours 6 Fe at 2.51–2.53 Å, 3 Ga at 2.86–3.03 Å, 2 Hf at 2.91 Å
Fe ×4 at 0.5000 0.7577 0.5000; neighbours 4 Fe at 2.47 Å, 6 Ga at 2.53–2.60 Å, 2 Hf at 3.21 Å
Fe ×8 at 0.2500 0.2500 0.2500; neighbours 4 Fe at 2.47 Å, 6 Ga at 2.51–2.57 Å, 2 Hf at 3.24 Å
Volume 177.8 Å³ per formula unit, formation energy -87 kcal/mol

---

Ho4FeGa12
Space group Im-3m (No. 229), 34 atoms in the conventional cell
Cell: a = 8.468 Å
Ho ×8 at 0.2500 0.2500 0.7500; neighbours 12 Ga at 2.99 Å, 2 Fe at 3.67 Å, 6 Ho at 4.23 Å
Ga ×12 at 0.0000 0.5000 0.2500; neighbours 8 Ga at 2.79–2.99 Å, 4 Ho at 2.99 Å
Ga ×12 at 0.5000 0.5000 0.2153; neighbours 1 Fe at 2.41 Å, 4 Ga at 2.79 Å, 4 Ho at 3.01 Å
Fe ×2 at 0.0000 0.0000 0.0000; neighbours 6 Ga at 2.41 Å, 8 Ho at 3.67 Å
Volume 303.6 Å³ per formula unit, formation energy -244 kcal/mol

---

Ho2FeGa8
Space group P4/mmm (No. 123), 11 atoms in the conventional cell
Cell: a = 4.187 Å, c = 10.963 Å
Ho ×2 at 0.0000 0.0000 0.6934; neighbours 12 Ga at 2.95–2.98 Å, 1 Fe at 3.36 Å, 5 Ho at 4.19–4.24 Å
Ga ×2 at 0.5000 0.0000 0.5000; neighbours 8 Ga at 2.96–2.98 Å, 4 Ho at 2.98 Å
Ga ×2 at 0.5000 0.5000 0.6934; neighbours 8 Ga at 2.95–2.98 Å, 4 Ho at 2.96 Å
Ga ×4 at 0.5000 0.0000 0.8829; neighbours 2 Fe at 2.46 Å, 7 Ga at 2.57–2.96 Å, 2 Ho at 2.95 Å
Fe ×1 at 0.0000 0.0000 0.0000; neighbours 8 Ga at 2.46 Å, 2 Ho at 3.36 Å
Volume 192.2 Å³ per formula unit, formation energy -132 kcal/mol

---

HoFe6Ga6
Space group Fmmm (No. 69), 52 atoms in the conventional cell
Cell: a = 5.186 Å, b = 11.995 Å, c = 12.169 Å
Ho ×4 at 0.0000 0.5000 0.5000; neighbours 8 Ga at 3.00–3.27 Å, 12 Fe at 3.16–3.31 Å
Ga ×8 at 0.2500 0.7500 0.5000; neighbours 4 Fe at 2.55 Å, 6 Ga at 2.59–2.77 Å, 2 Ho at 3.27 Å
Ga ×16 at 0.5000 0.6673 0.1836; neighbours 6 Fe at 2.52–2.91 Å, 3 Ga at 2.56–2.77 Å, 1 Ho at 3.00 Å
Fe ×16 at 0.0000 0.8970 0.3926; neighbours 4 Fe at 2.47–2.61 Å, 6 Ga at 2.55–2.91 Å, 2 Ho at 3.16 Å
Fe ×8 at 0.2500 0.0000 0.2500; neighbours 6 Fe at 2.49–2.59 Å, 4 Ga at 2.52 Å, 2 Ho at 3.31 Å
Volume 189.2 Å³ per formula unit, formation energy -58 kcal/mol

---

## Crystal structures (±5 kJ/mol per atom)

### Ho2FeGa3
Space group Cm (No. 8), 12 atoms in the conventional cell
Cell: a = 10.303 Å, b = 4.286 Å, c = 7.014 Å, β = 132.53 °
Ho ×2 at 0.9581 0.5000 0.7067; neighbours 9 Ga at 2.99–3.21 Å, 3 Fe at 3.15–3.21 Å, 6 Ho at 3.56–4.29 Å
Ho ×2 at 0.0447 0.5000 0.2932; neighbours 9 Ga at 2.97–3.34 Å, 3 Fe at 3.01–3.04 Å, 6 Ho at 3.56–4.29 Å
Ga ×2 at 0.1522 0.0000 0.6882; neighbours 1 Fe at 2.48 Å, 3 Ga at 2.57–2.94 Å, 6 Ho at 2.99–3.34 Å
Ga ×2 at 0.6719 0.5000 0.1271; neighbours 2 Fe at 2.48 Å, 2 Ga at 2.65–2.94 Å, 6 Ho at 3.00–3.17 Å
Ga ×2 at 0.3368 0.5000 0.8997; neighbours 3 Ga at 2.57–2.65 Å, 1 Fe at 2.71 Å, 6 Ho at 2.97–3.21 Å
Fe ×2 at 0.8363 0.0000 0.2851; neighbours 4 Ga at 2.48–2.71 Å, 6 Ho at 3.01–3.21 Å
Volume 114.1 Å³ per formula unit, formation energy -326 kJ/mol

### MgLa4Ga2Fe2O12
Space group P1 (No. 1), 21 atoms in the conventional cell
Cell: a = 5.584 Å, b = 6.093 Å, c = 8.303 Å, α = 94.10 °, β = 92.56 °, γ = 91.86 °
La ×1 at 0.5741 0.6042 0.2188; neighbours 8 O at 2.41–3.20 Å
La ×1 at 0.9927 0.1273 0.2155; neighbours 8 O at 2.38–3.20 Å
La ×1 at 0.4635 0.4233 0.7722; neighbours 9 O at 2.35–3.33 Å
La ×1 at 0.0176 0.9109 0.7598; neighbours 9 O at 2.40–3.38 Å
Mg ×1 at 0.1216 0.7375 0.3824; neighbours 4 O at 1.87–1.94 Å
Ga ×1 at 0.5202 0.0041 0.9584; neighbours 5 O at 1.94–2.04 Å
Ga ×1 at 0.9829 0.4011 0.5719; neighbours 4 O at 1.82–1.89 Å
Fe ×1 at 0.5347 0.0391 0.4921; neighbours 5 O at 1.97–2.28 Å
Fe ×1 at 0.0178 0.5144 0.9936; neighbours 6 O at 1.96–2.42 Å
O ×1 at 0.1325 0.5004 0.2189; neighbours 1 Mg at 1.91 Å, 1 Fe at 1.96 Å, 3 La at 2.38–3.20 Å
O ×1 at 0.3471 0.9373 0.2922; neighbours 1 Mg at 1.94 Å, 1 Fe at 1.97 Å, 2 La at 2.41–2.48 Å
O ×1 at 0.8770 0.5080 0.7698; neighbours 1 Ga at 1.85 Å, 1 Fe at 1.98 Å, 3 La at 2.35–3.33 Å
O ×1 at 0.6090 0.0283 0.7344; neighbours 1 Ga at 1.96 Å, 1 Fe at 2.04 Å, 3 La at 2.42–3.38 Å
O ×1 at 0.7293 0.3404 0.4278; neighbours 1 Ga at 1.82 Å, 1 Fe at 2.21 Å, 3 La at 2.59–3.29 Å
O ×1 at 0.7921 0.8417 0.0328; neighbours 1 Ga at 1.94 Å, 1 Fe at 2.40 Å, 3 La at 2.43–2.69 Å
O ×1 at 0.3255 0.7241 0.9416; neighbours 1 Ga at 1.99 Å, 1 Fe at 2.18 Å, 3 La at 2.40–2.79 Å
O ×1 at 0.1861 0.1728 0.5852; neighbours 1 Ga at 1.83 Å, 1 Fe at 2.28 Å, 3 La at 2.43–3.20 Å
O ×1 at 0.2199 0.6305 0.5799; neighbours 1 Mg at 1.87 Å, 1 Ga at 1.89 Å, 2 La at 2.49–2.52 Å
O ×1 at 0.2283 0.1757 0.9479; neighbours 1 Ga at 1.97 Å, 3 La at 2.40–2.66 Å, 1 Fe at 2.42 Å
O ×1 at 0.6901 0.2957 0.0385; neighbours 1 Ga at 2.04 Å, 1 Fe at 2.29 Å, 3 La at 2.44–2.68 Å
O ×1 at 0.8166 0.8570 0.3997; neighbours 1 Mg at 1.88 Å, 1 Fe at 2.10 Å, 3 La at 2.41–3.14 Å
Volume 281.3 Å³ per formula unit, formation energy -5648 kJ/mol

### MgLa4Ga2Fe2O12
Space group P1 (No. 1), 21 atoms in the conventional cell
Cell: a = 5.509 Å, b = 6.160 Å, c = 8.060 Å, α = 91.09 °, β = 93.09 °, γ = 91.40 °
La ×1 at 0.4627 0.4324 0.2627; neighbours 9 O at 2.41–3.21 Å
La ×1 at 0.0347 0.9229 0.2501; neighbours 9 O at 2.39–3.41 Å
La ×1 at 0.5539 0.5824 0.7290; neighbours 9 O at 2.40–3.25 Å
La ×1 at 0.9897 0.1197 0.7139; neighbours 8 O at 2.37–2.98 Å
Mg ×1 at 0.1110 0.7120 0.8981; neighbours 4 O at 1.90–2.04 Å
Ga ×1 at 0.5172 0.9981 0.9976; neighbours 6 O at 1.95–2.17 Å
Ga ×1 at 0.9949 0.5479 0.4982; neighbours 5 O at 1.93–1.99 Å
Fe ×1 at 0.5123 0.9923 0.4658; neighbours 5 O at 1.97–2.48 Å
Fe ×1 at 0.9311 0.3582 0.0676; neighbours 3 O at 1.86–1.88 Å
O ×1 at 0.9074 0.5374 0.2567; neighbours 1 Fe at 1.88 Å, 1 Ga at 1.98 Å, 3 La at 2.46–3.14 Å
O ×1 at 0.6339 0.0633 0.2258; neighbours 1 Ga at 1.95 Å, 1 Fe at 2.13 Å, 3 La at 2.39–3.41 Å
O ×1 at 0.1093 0.4948 0.7264; neighbours 1 Mg at 1.91 Å, 1 Ga at 1.95 Å, 3 La at 2.39–3.12 Å
O ×1 at 0.3413 0.9219 0.7877; neighbours 1 Ga at 1.95 Å, 1 Mg at 2.04 Å, 2 La at 2.37–2.47 Å
O ×1 at 0.3008 0.6878 0.4548; neighbours 1 Ga at 1.93 Å, 1 Fe at 2.18 Å, 3 La at 2.41–2.65 Å
O ×1 at 0.2078 0.1919 0.0575; neighbours 1 Fe at 1.86 Å, 1 Ga at 2.17 Å, 3 La at 2.50–2.98 Å
O ×1 at 0.6710 0.2841 0.9146; neighbours 1 Fe at 1.88 Å, 1 Ga at 2.07 Å, 3 La at 2.47–3.21 Å
O ×1 at 0.8102 0.8175 0.5346; neighbours 1 Ga at 1.99 Å, 1 Fe at 2.04 Å, 3 La at 2.49–2.74 Å
O ×1 at 0.7253 0.3468 0.5289; neighbours 1 Ga at 1.94 Å, 3 La at 2.40–2.59 Å, 1 Fe at 2.48 Å
O ×1 at 0.8071 0.8444 0.9228; neighbours 1 Mg at 1.90 Å, 1 Ga at 1.99 Å, 3 La at 2.56–2.89 Å
O ×1 at 0.3416 0.7275 0.0818; neighbours 1 Mg at 1.90 Å, 1 Ga at 2.05 Å, 3 La at 2.44–3.25 Å
O ×1 at 0.2273 0.1786 0.4504; neighbours 1 Fe at 1.97 Å, 3 La at 2.42–2.58 Å
Volume 273.0 Å³ per formula unit, formation energy -5648 kJ/mol

### SrMg2La9Ga6Fe2O28
Space group P1 (No. 1), 48 atoms in the conventional cell
Cell: a = 5.497 Å, b = 5.532 Å, c = 22.283 Å, α = 84.43 °, β = 83.49 °, γ = 60.40 °
Sr ×1 at 0.5123 0.5476 0.8524; neighbours 9 O at 2.48–3.03 Å
La ×1 at 0.8389 0.8041 0.9562; neighbours 10 O at 2.38–3.28 Å
La ×1 at 0.9503 0.9779 0.6446; neighbours 11 O at 2.39–3.16 Å
La ×1 at 0.2150 0.3005 0.7440; neighbours 9 O at 2.38–3.11 Å
La ×1 at 0.3521 0.3531 0.4477; neighbours 12 O at 2.42–3.12 Å
La ×1 at 0.6482 0.6589 0.5480; neighbours 12 O at 2.40–3.13 Å
La ×1 at 0.7543 0.7331 0.2478; neighbours 12 O at 2.42–3.12 Å
La ×1 at 0.0511 0.0399 0.3475; neighbours 12 O at 2.42–3.12 Å
La ×1 at 0.1591 0.1101 0.0502; neighbours 12 O at 2.39–3.23 Å
La ×1 at 0.4520 0.4224 0.1459; neighbours 12 O at 2.42–3.14 Å
Mg ×1 at 0.5756 0.6175 0.6979; neighbours 5 O at 1.90–2.05 Å
Mg ×1 at 0.5001 0.4624 0.9968; neighbours 6 O at 1.99–2.14 Å
Ga ×1 at 0.9986 0.0054 0.4979; neighbours 6 O at 1.95–2.01 Å
Ga ×1 at 0.2983 0.3177 0.5996; neighbours 6 O at 1.90–2.04 Å
Ga ×1 at 0.4023 0.3860 0.2984; neighbours 6 O at 1.96–1.98 Å
Ga ×1 at 0.7009 0.6972 0.3985; neighbours 6 O at 1.96–1.99 Å
Ga ×1 at 0.8060 0.7668 0.0987; neighbours 6 O at 1.93–1.99 Å
Ga ×1 at 0.1016 0.0779 0.1992; neighbours 6 O at 1.96–1.98 Å
Fe ×1 at 0.1847 0.1882 0.8987; neighbours 5 O at 1.85–2.11 Å
Fe ×1 at 0.8578 0.9158 0.7978; neighbours 4 O at 1.94–2.00 Å
O ×1 at 0.4655 0.0425 0.8294; neighbours 2 Fe at 1.97 Å, 1 La at 2.38 Å, 2 Sr at 2.62–3.03 Å
O ×1 at 0.3845 0.8289 0.9448; neighbours 1 Fe at 1.98 Å, 1 Mg at 2.07 Å, 3 La at 2.47–3.05 Å, 1 Sr at 2.52 Å
O ×1 at 0.9472 0.5452 0.6545; neighbours 1 Mg at 2.02 Å, 1 Ga at 2.04 Å, 4 La at 2.39–3.16 Å
O ×1 at 0.9878 0.5683 0.8477; neighbours 2 Fe at 1.96–2.11 Å, 2 Sr at 2.66–2.84 Å, 2 La at 2.70 Å
O ×1 at 0.7742 0.2848 0.7575; neighbours 1 Fe at 2.00 Å, 1 Mg at 2.05 Å, 3 La at 2.45–3.08 Å, 1 Sr at 2.55 Å
O ×1 at 0.2648 0.3693 0.9524; neighbours 1 Fe at 1.85 Å, 1 Mg at 1.99 Å, 3 La at 2.39–3.16 Å, 1 Sr at 2.83 Å
O ×1 at 0.0813 0.2108 0.5549; neighbours 2 Ga at 1.96–2.01 Å, 4 La at 2.45–3.11 Å
O ×1 at 0.8299 0.2356 0.9302; neighbours 1 Fe at 1.89 Å, 1 Mg at 2.14 Å, 3 La at 2.38–3.28 Å, 1 Sr at 2.48 Å
O ×1 at 0.3580 0.9122 0.4524; neighbours 2 Ga at 1.96–1.99 Å, 4 La at 2.42–3.12 Å
O ×1 at 0.3957 0.9930 0.6561; neighbours 1 Ga at 1.97 Å, 1 Mg at 1.99 Å, 4 La at 2.50–2.99 Å
O ×1 at 0.1959 0.6597 0.5479; neighbours 2 Ga at 1.97 Å, 4 La at 2.48–3.01 Å
O ×1 at 0.2020 0.7439 0.7460; neighbours 1 Fe at 1.94 Å, 1 Mg at 2.02 Å, 3 La at 2.42–3.11 Å, 1 Sr at 2.88 Å
O ×1 at 0.4823 0.5947 0.3535; neighbours 2 Ga at 1.96–1.98 Å, 4 La at 2.44–3.12 Å
O ×1 at 0.5167 0.4151 0.6421; neighbours 1 Ga at 1.90 Å, 1 Mg at 1.90 Å, 4 La at 2.42–3.13 Å
O ×1 at 0.7620 0.2909 0.2530; neighbours 2 Ga at 1.96–1.98 Å, 4 La at 2.42–3.12 Å
O ×1 at 0.7971 0.3588 0.4517; neighbours 2 Ga at 1.96–1.98 Å, 4 La at 2.47–3.03 Å
O ×1 at 0.6026 0.0395 0.3487; neighbours 2 Ga at 1.96–1.98 Å, 4 La at 2.46–3.03 Å
O ×1 at 0.6407 0.0969 0.5458; neighbours 2 Ga at 1.98–1.99 Å, 4 La at 2.40–3.13 Å
O ×1 at 0.8798 0.9817 0.1536; neighbours 2 Ga at 1.96–1.99 Å, 4 La at 2.42–3.14 Å
O ×1 at 0.9196 0.7971 0.4448; neighbours 2 Ga at 1.95–1.97 Å, 4 La at 2.43–3.12 Å
O ×1 at 0.1587 0.6772 0.0535; neighbours 1 Ga at 1.93 Å, 1 Mg at 2.02 Å, 4 La at 2.39–3.14 Å
O ×1 at 0.1995 0.7350 0.2505; neighbours 2 Ga at 1.96 Å, 4 La at 2.46–3.04 Å
O ×1 at 0.0039 0.4217 0.1497; neighbours 2 Ga at 1.96–1.98 Å, 4 La at 2.46–3.04 Å
O ×1 at 0.0449 0.4798 0.3470; neighbours 2 Ga at 1.97 Å, 4 La at 2.42–3.12 Å
O ×1 at 0.3214 0.1739 0.2462; neighbours 2 Ga at 1.96 Å, 4 La at 2.43–3.12 Å
O ×1 at 0.6080 0.1053 0.0482; neighbours 1 Ga at 1.95 Å, 1 Mg at 2.03 Å, 4 La at 2.45–3.05 Å
O ×1 at 0.4439 0.8632 0.1462; neighbours 2 Ga at 1.98 Å, 4 La at 2.42–3.12 Å
O ×1 at 0.7319 0.5511 0.0448; neighbours 1 Ga at 1.97 Å, 1 Mg at 2.01 Å, 4 La at 2.41–3.14 Å
Volume 584.7 Å³ per formula unit, formation energy -14059 kJ/mol

### LuFe6Ga6
Space group Immm (No. 71), 26 atoms in the conventional cell
Cell: a = 5.004 Å, b = 8.437 Å, c = 8.611 Å
Lu ×2 at 0.0000 0.5000 0.5000; neighbours 8 Ga at 2.81–2.96 Å, 12 Fe at 3.23–3.26 Å
Ga ×4 at 0.0000 0.8328 0.5000; neighbours 6 Fe at 2.59–2.62 Å, 1 Lu at 2.81 Å, 1 Ga at 2.82 Å
Ga ×4 at 0.5000 0.0000 0.6566; neighbours 6 Fe at 2.56–2.58 Å, 3 Ga at 2.70–2.86 Å, 1 Lu at 2.96 Å
Ga ×4 at 0.0000 0.0000 0.1816; neighbours 6 Fe at 2.52–2.57 Å, 2 Ga at 2.86 Å, 2 Lu at 2.95 Å
Fe ×4 at 0.5000 0.2575 0.5000; neighbours 4 Fe at 2.49 Å, 6 Ga at 2.56–2.62 Å, 2 Lu at 3.23 Å
Fe ×8 at 0.2500 0.7500 0.2500; neighbours 4 Fe at 2.49 Å, 6 Ga at 2.52–2.59 Å, 2 Lu at 3.26 Å
Volume 181.8 Å³ per formula unit, formation energy -400 kJ/mol

### Mg14FeGa
Space group Amm2 (No. 38), 32 atoms in the conventional cell
Cell: a = 10.039 Å, b = 6.259 Å, c = 10.760 Å
Mg ×2 at 0.5000 0.5000 0.8344; neighbours 12 Mg at 3.09–3.21 Å
Mg ×2 at 0.5000 0.0000 0.8344; neighbours 12 Mg at 3.08–3.23 Å
Mg ×4 at 0.0000 0.2506 0.5910; neighbours 8 Mg at 3.02–3.14 Å, 2 Fe at 3.03–3.19 Å, 2 Ga at 3.03–3.19 Å
Mg ×4 at 0.5000 0.2509 0.5818; neighbours 12 Mg at 3.08–3.25 Å
Mg ×8 at 0.2321 0.2465 0.4126; neighbours 1 Fe at 2.92 Å, 1 Ga at 2.95 Å, 10 Mg at 3.02–3.25 Å
Mg ×4 at 0.2442 0.5000 0.6692; neighbours 1 Fe at 3.02 Å, 11 Mg at 3.03–3.19 Å
Mg ×4 at 0.2490 0.0000 0.6662; neighbours 11 Mg at 3.06–3.14 Å, 1 Ga at 3.07 Å
Ga ×2 at 0.0000 0.0000 0.8321; neighbours 10 Mg at 2.95–3.19 Å, 2 Fe at 3.13 Å
Fe ×2 at 0.0000 0.5000 0.8325; neighbours 10 Mg at 2.92–3.19 Å, 2 Ga at 3.13 Å
Volume 338.0 Å³ per formula unit, formation energy 86 kJ/mol